## Lowest-energy products of mixtures of solids, 0 K (calculated)

LuN + ScN: no products of lower energy found
2 SnSe2 + 2 Pu ⟶ Sn + Pu2Se3 + SnSe   -796 ± 30 kJ/mol
WF6 + ThF4: no products of lower energy found
3 TcBr4 + 4 Ho ⟶ 3 Tc + 4 HoBr3   -2518 ± 40 kJ/mol

* * *

TbBr3 + PaBr5: no products of lower energy found

HoI3 + TmI3: no products of lower energy found

BaS + Ag: no products of lower energy found

PdS + WS2: no products of lower energy found

BiBr3 + HfBr4: no products of lower energy found

PdCl2 + PrCl3: no products of lower energy found

* * *

3 AsCl5 + 2 Ru ⟶ 3 AsCl3 + 2 RuCl3   −465 ± 40 kJ/mol
CdCl2 + HCl: no products of lower energy found
DyBr3 + Fe: no products of lower energy found
TaCl5 + BeCl2: no products of lower energy found
TlI + Be: no products of lower energy found
Ag2S + Tb2S3 ⟶ 2 AgTbS2   −1 ± 18 kJ/mol
2 K2S + 6 PbS2 ⟶ K2S3 + K2S5 + 6 PbS   −261 ± 50 kJ/mol
Na2Te + In2Te3 ⟶ 2 NaInTe2   −45 ± 20 kJ/mol
2 ErCl3 + 3 Sm ⟶ 2 Er + 3 SmCl2   −466 ± 20 kJ/mol
6 SbBr3 + 11 Co ⟶ 9 CoBr2 + 2 CoSb3   −493 ± 70 kJ/mol

* * *

B2O3 + 2 Cr ⟶ CrB + CrBO3
Formation energies (kJ/mol): B2O3 -1295; Cr 0; CrB -92; CrBO3 -1235.
ΔE = 1×(-92) + 1×(-1235) − 1×(-1295) − 2×(0) = -32 ± 13 kJ/mol

TcBr4 + RbBr: no products of lower energy found

Lu2O3 + K2O ⟶ 2 KLuO2
Formation energies (kJ/mol): Lu2O3 -1917; K2O -350; KLuO2 -1200.
ΔE = 2×(-1200) − 1×(-1917) − 1×(-350) = -133 ± 13 kJ/mol

SiS2 + 4 Rb ⟶ Si + 2 Rb2S
Formation energies (kJ/mol): SiS2 -228; Rb 0; Si 0; Rb2S -351.
ΔE = 1×(0) + 2×(-351) − 1×(-228) − 4×(0) = -474 ± 20 kJ/mol

2 ScI3 + 3 Sr ⟶ 2 Sc + 3 SrI2
Formation energies (kJ/mol): ScI3 -501.3; Sr 0.0; Sc 0.0; SrI2 -567.8.
ΔE = 2×(0.0) + 3×(-567.8) − 2×(-501.3) − 3×(0.0) ≈ -701 ± 20 kJ/mol

MoS2 + Ir2S3: no products of lower energy found

KBr + PBr3: no products of lower energy found

MgS + Pm2S3 ⟶ MgPm2S4
Formation energies (kJ/mol): MgS -337; Pm2S3 -1139; MgPm2S4 -1482.
ΔE = 1×(-1482) − 1×(-337) − 1×(-1139) = -6 ± 15 kJ/mol